# Crystal structure (computed, machine-learned potential, ±0.03 eV/atom)

Fe9Si6O25
Space group P2_1/c (No. 14), 160 atoms in the conventional cell
Cell: a = 9.419 Å, b = 18.496 Å, c = 10.549 Å, β = 105.96 °
Fe ×4 at 0.6228 0.8110 0.6719
Fe ×4 at 0.9793 0.8008 0.6710
Fe ×4 at 0.2901 0.8067 0.6646
Fe ×4 at 0.7634 0.9287 0.5458
Fe ×4 at 0.0550 0.9243 0.4783
Fe ×4 at 0.4230 0.9270 0.5492
Fe ×4 at 0.5137 0.6813 0.8176
Fe ×4 at 0.8576 0.6854 0.8204
Fe ×4 at 0.1642 0.6821 0.8069
Si ×4 at 0.6570 0.0375 0.7592
Si ×4 at 0.3493 0.0391 0.7585
Si ×4 at 0.8711 0.9195 0.8676
Si ×4 at 0.1885 0.9212 0.8590
Si ×4 at 0.7225 0.8092 0.9872
Si ×4 at 0.4127 0.8107 0.9848
O ×4 at 0.6785 0.6249 0.7603
O ×4 at 0.0031 0.6168 0.8007
O ×4 at 0.3208 0.6221 0.7639
O ×4 at 0.7771 0.7398 0.6206
O ×4 at 0.1308 0.7399 0.6412
O ×4 at 0.4447 0.7356 0.6229
O ×4 at 0.5787 0.6358 0.0008
O ×4 at 0.8979 0.6480 0.0024
O ×4 at 0.2400 0.6354 0.9977
O ×4 at 0.6937 0.7594 0.8527
O ×4 at 0.0123 0.7549 0.8364
O ×4 at 0.3578 0.7568 0.8581
O ×4 at 0.8090 0.8757 0.7266
O ×4 at 0.1508 0.8754 0.7218
O ×4 at 0.4726 0.8691 0.7066
O ×4 at 0.6169 0.9994 0.6110
O ×4 at 0.9382 0.9813 0.5860
O ×4 at 0.3097 0.0047 0.6099
O ×4 at 0.5682 0.8464 0.9847
O ×4 at 0.8384 0.8716 0.9835
O ×4 at 0.2970 0.8747 0.9755
O ×4 at 0.0427 0.9336 0.9034
O ×4 at 0.2582 0.9989 0.8449
O ×4 at 0.7957 0.9976 0.8542
O ×4 at 0.5227 0.0258 0.8238
Volume 441.8 Å³ per formula unit, formation energy -2.296 eV/atom